# Crystal structures (computed, ±0.7 kcal/mol per atom)

### Mg6CrHfO8
Space group P4/mmm (No. 123), 16 atoms in the conventional cell
Cell: a = 4.283 Å, c = 8.843 Å
Hf ×1 at 0.0000 0.0000 0.5000
Mg ×1 at 0.5000 0.5000 0.0000
Mg ×1 at 0.5000 0.5000 0.5000
Mg ×4 at 0.5000 0.0000 0.7624
Cr ×1 at 0.0000 0.0000 0.0000
O ×2 at 0.0000 0.0000 0.7408
O ×2 at 0.5000 0.5000 0.7516
O ×2 at 0.5000 0.0000 0.0000
O ×2 at 0.5000 0.0000 0.5000
Volume 162.3 Å³ per formula unit, formation energy −974 kcal/mol
Same arrangement of atoms: SrMg6NbO8, RbMg6YO8, NaMg6BiO8, SrMg6CdO8

### Mg6CrHfO8
Space group P4/mmm (No. 123), 16 atoms in the conventional cell
Cell: a = 4.239 Å, c = 8.825 Å
Hf ×1 at 0.5000 0.5000 0.0000
Mg ×1 at 0.0000 0.0000 0.5000
Mg ×1 at 0.5000 0.5000 0.5000
Mg ×4 at 0.0000 0.5000 0.2619
Cr ×1 at 0.0000 0.0000 0.0000
O ×2 at 0.0000 0.0000 0.2703
O ×2 at 0.5000 0.5000 0.2577
O ×2 at 0.0000 0.5000 0.0000
O ×2 at 0.0000 0.5000 0.5000
Volume 158.6 Å³ per formula unit, formation energy −998 kcal/mol
Same arrangement of atoms: Mg6FeTiO8, SrMg6HfO8, Mg6CdCuO8, Mg6CuMnO8

### Mg14CrHfO16
Space group P4/mmm (No. 123), 32 atoms in the conventional cell
Cell: a = 8.526 Å, c = 4.237 Å
Hf ×1 at 0.0000 0.0000 0.0000
Mg ×2 at 0.5000 0.0000 0.0000
Mg ×4 at 0.5000 0.7493 0.5000
Mg ×4 at 0.0000 0.7421 0.5000
Mg ×4 at 0.7429 0.7429 0.0000
Cr ×1 at 0.5000 0.5000 0.0000
O ×4 at 0.7648 0.5000 0.0000
O ×4 at 0.7459 0.0000 0.0000
O ×4 at 0.7506 0.7506 0.5000
O ×1 at 0.5000 0.5000 0.5000
O ×2 at 0.5000 0.0000 0.5000
O ×1 at 0.0000 0.0000 0.5000
Volume 308.0 Å³ per formula unit, formation energy −2120 kcal/mol
Same arrangement of atoms: Mg14FeVO16, KMg14GaO16, Mg14ZnTiO16, Mg14ZnNiO16

### Sr2MgCrHfO6
Space group Immm (No. 71), 22 atoms in the conventional cell
Cell: a = 5.615 Å, b = 5.674 Å, c = 10.111 Å
Sr ×4 at 0.5000 0.5000 0.6806
Hf ×2 at 0.5000 0.0000 0.0000
Mg ×2 at 0.0000 0.0000 0.5000
Cr ×2 at 0.5000 0.0000 0.5000
O ×4 at 0.0000 0.5000 0.7077
O ×8 at 0.7462 0.7578 0.5000
Volume 161.1 Å³ per formula unit, formation energy −713 kcal/mol

### Sr2MgCrHfO6
Space group P-1 (No. 2), 11 atoms in the conventional cell
Cell: a = 5.329 Å, b = 5.545 Å, c = 6.202 Å, α = 116.28 °, β = 108.63 °, γ = 90.28 °
Sr ×2 at 0.3117 0.2860 0.0763
Hf ×1 at 0.5000 0.0000 0.5000
Mg ×1 at 0.0000 0.0000 0.5000
Cr ×1 at 0.0000 0.5000 0.5000
O ×2 at 0.8391 0.1600 0.8170
O ×2 at 0.2924 0.3244 0.6508
O ×2 at 0.2909 0.8286 0.6529
Volume 153.4 Å³ per formula unit, formation energy −749 kcal/mol

### CrHfO3
Space group Pnma (No. 62), 20 atoms in the conventional cell
Cell: a = 5.284 Å, b = 9.123 Å, c = 4.849 Å
Hf ×4 at 0.9523 0.7500 0.5477
Cr ×4 at 0.5000 0.5000 0.5000
O ×4 at 0.3750 0.2500 0.6838
O ×8 at 0.2190 0.6013 0.7105
Volume 58.4 Å³ per formula unit, formation energy −340 kcal/mol

### SrSmCrHfO6
Space group F-43m (No. 216), 40 atoms in the conventional cell
Cell: a = 7.906 Å
Sr ×4 at 0.5000 0.5000 0.5000
Sm ×4 at 0.0000 0.0000 0.0000
Hf ×4 at 0.2500 0.7500 0.7500
Cr ×4 at 0.2500 0.7500 0.2500
O ×24 at 0.2500 0.0060 0.7500
Volume 123.5 Å³ per formula unit, formation energy −758 kcal/mol
Same arrangement of atoms: NaCaPrFeO6, SrCaZnWO6, NaLaZrVO6, SrZnEuWO6

### Sr2CrHfO6
Space group I4/mmm (No. 139), 20 atoms in the conventional cell
Cell: a = 5.558 Å, c = 7.972 Å
Sr ×4 at 0.5000 0.0000 0.2500
Hf ×2 at 0.0000 0.0000 0.5000
Cr ×2 at 0.0000 0.0000 0.0000
O ×4 at 0.5000 0.5000 0.2563
O ×8 at 0.2607 0.2607 0.5000
Volume 123.1 Å³ per formula unit, formation energy −730 kcal/mol
Same arrangement of atoms: K2CuTiF6, K2NaPdF6, Ba2FeWO6, Cs2NaRuF6